Crystal structure (calculated, ±3 kJ/mol per atom)

### Na18Ca4Ta8Si15S3O72
Space group P1 (No. 1), 120 atoms in the conventional cell
Cell: a = 8.974 Å, b = 9.006 Å, c = 22.202 Å, α = 89.55 °, β = 89.67 °, γ = 60.13 °
Na: neighbours 5 to 8 O at 2.17–3.05 Å
Ca: neighbours 6 O at 2.13–2.41 Å
Ta: neighbours 6 O at 1.86–2.23 Å
Si: neighbours 4 O at 1.56–1.74 Å
S: neighbours 4 O at 1.44–1.51 Å
O: neighbours 0 to 1 Si at 1.56–1.74 Å, 0 to 1 Ca at 2.13–2.41 Å, 0 to 3 Na at 2.17–3.05 Å, 0 to 1 S at 1.44–1.51 Å, 0 to 1 Ta at 1.86–2.23 Å
Volume 1556.1 Å³ per formula unit, formation energy -32305 kJ/mol

---

Crystal structures

Na6Ca8Ta16Si15S21O144
Space group P1 (No. 1), 210 atoms in the conventional cell
Cell: a = 8.684 Å, b = 15.055 Å, c = 22.966 Å, α = 90.28 °, β = 90.05 °, γ = 90.07 °
Na: neighbours 5 to 6 O at 2.24–3.00 Å
Ca: neighbours 6 O at 2.11–2.51 Å
Ta: neighbours 6 O at 1.80–2.27 Å
Si: neighbours 4 O at 1.54–1.71 Å
S: neighbours 4 O at 1.43–1.56 Å
O: neighbours 0 to 1 Si at 1.54–1.71 Å, 0 to 1 Ca at 2.11–2.51 Å, 0 to 1 Na at 2.24–3.00 Å, 0 to 1 S at 1.43–1.56 Å, 0 to 1 Ta at 1.80–2.27 Å
Volume 3002.5 Å³ per formula unit, formation energy -49830 kJ/mol

---

Na42Ca16Ta8Si21S15O144
Space group P1 (No. 1), 246 atoms in the conventional cell
Cell: a = 9.043 Å, b = 15.874 Å, c = 22.393 Å, α = 89.81 °, β = 89.84 °, γ = 89.83 °
Na: neighbours 4 to 8 O at 2.18–3.05 Å
Ca: neighbours 6 to 7 O at 2.16–3.12 Å
Ta: neighbours 6 O at 1.84–2.24 Å
Si: neighbours 4 O at 1.56–1.78 Å
S: neighbours 4 O at 1.43–1.55 Å
O: neighbours 0 to 1 Si at 1.56–1.78 Å, 0 to 2 Ca at 2.16–3.12 Å, 0 to 3 Na at 2.18–3.05 Å, 0 to 1 S at 1.43–1.55 Å, 0 to 1 Ta at 1.84–2.24 Å
Volume 3214.4 Å³ per formula unit, formation energy -61487 kJ/mol

---

Na7Ca3TaSi3S3O24
Space group P1 (No. 1), 123 atoms in the conventional cell
Cell: a = 9.069 Å, b = 9.109 Å, c = 22.306 Å, α = 89.15 °, β = 88.65 °, γ = 60.66 °
Na: neighbours 4 to 9 O at 2.16–3.05 Å
Ca: neighbours 6 to 8 O at 2.17–3.13 Å
Ta: neighbours 6 O at 1.84–2.35 Å
Si: neighbours 4 O at 1.57–1.73 Å
S: neighbours 4 O at 1.44–1.53 Å
O: neighbours 0 to 1 Si at 1.57–1.73 Å, 0 to 2 Ca at 2.17–3.13 Å, 0 to 4 Na at 2.16–3.05 Å, 0 to 1 S at 1.44–1.53 Å, 0 to 1 Ta at 1.84–2.35 Å
Volume 535.2 Å³ per formula unit, formation energy -10072 kJ/mol

---

Na14Ca4Ta4Si9S3O48
Space group P1 (No. 1), 246 atoms in the conventional cell
Cell: a = 9.079 Å, b = 15.704 Å, c = 22.286 Å, α = 89.63 °, β = 89.97 °, γ = 89.87 °
Na: neighbours 4 to 9 O at 2.16–3.05 Å
Ca: neighbours 5 to 8 O at 2.12–3.13 Å
Ta: neighbours 6 O at 1.83–2.40 Å
Si: neighbours 4 O at 1.57–1.73 Å
S: neighbours 4 O at 1.44–1.52 Å
O: neighbours 0 to 1 Si at 1.57–1.73 Å, 0 to 3 Na at 2.16–3.05 Å, 0 to 2 Ca at 2.12–3.13 Å, 0 to 1 Ta at 1.83–2.40 Å, 0 to 1 S at 1.44–1.52 Å
Volume 1059.1 Å³ per formula unit, formation energy -21471 kJ/mol

---

Na14Ca5Ti3Si6S6O48
Space group P1 (No. 1), 246 atoms in the conventional cell
Cell: a = 9.058 Å, b = 15.743 Å, c = 21.798 Å, α = 91.76 °, β = 90.53 °, γ = 90.61 °
Na: neighbours 5 to 9 O at 2.19–3.05 Å
Ca: neighbours 6 to 8 O at 2.16–3.10 Å
Ti: neighbours 5 to 6 O at 1.77–2.35 Å
Si: neighbours 4 O at 1.57–1.76 Å
S: neighbours 4 O at 1.44–1.52 Å
O: neighbours 0 to 1 Si at 1.57–1.76 Å, 0 to 2 Ca at 2.16–3.10 Å, 0 to 4 Na at 2.19–3.05 Å, 0 to 1 S at 1.44–1.52 Å, 0 to 1 Ti at 1.77–2.35 Å
Volume 1035.6 Å³ per formula unit, formation energy -20205 kJ/mol

---

Na2CaTi3Si2S4O24
Space group P1 (No. 1), 108 atoms in the conventional cell
Cell: a = 8.558 Å, b = 8.578 Å, c = 22.157 Å, α = 89.70 °, β = 89.69 °, γ = 60.08 °
Na: neighbours 6 to 7 O at 2.22–2.91 Å
Ca: neighbours 6 O at 2.17–2.46 Å
Ti: neighbours 6 O at 1.71–2.24 Å
Si: neighbours 4 O at 1.56–1.73 Å
S: neighbours 4 O at 1.43–1.53 Å
O: neighbours 0 to 1 S at 1.43–1.53 Å, 0 to 1 Ti at 1.71–2.24 Å, 0 to 1 Si at 1.56–1.73 Å, 0 to 1 Ca at 2.17–2.46 Å, 0 to 1 Na at 2.22–2.91 Å
Volume 469.9 Å³ per formula unit, formation energy -8429 kJ/mol